Crystal structure (calculated, ±0.03 eV per atom)

### MgV4As2O13
Space group P1 (No. 1), 20 atoms in the conventional cell
Cell: a = 5.080 Å, b = 5.136 Å, c = 9.951 Å, α = 103.61 °, β = 95.47 °, γ = 99.71 °
Mg ×1 at 0.4239 0.8485 0.8358; neighbours 5 O at 1.95–2.25 Å
V ×1 at 0.8839 0.3081 0.3468; neighbours 5 O at 1.65–2.04 Å
V ×1 at 0.2933 0.9355 0.3033; neighbours 6 O at 1.83–2.14 Å
V ×1 at 0.0913 0.3340 0.6363; neighbours 5 O at 1.89–2.20 Å
V ×1 at 0.4487 0.4467 0.9895; neighbours 5 O at 1.63–2.03 Å
As ×1 at 0.6555 0.7633 0.5589; neighbours 4 O at 1.64–1.72 Å
As ×1 at 0.9178 0.0141 0.0181; neighbours 4 O at 1.66–1.68 Å
O ×1 at 0.5350 0.2073 0.2659; neighbours 2 V at 1.81–1.83 Å
O ×1 at 0.0421 0.5894 0.3147; neighbours 2 V at 1.65–2.04 Å
O ×1 at 0.1475 0.1673 0.4541; neighbours 3 V at 1.89–1.97 Å
O ×1 at 0.2526 0.4659 0.8259; neighbours 2 V at 1.86–1.90 Å, 1 Mg at 1.99 Å
O ×1 at 0.3610 0.6477 0.1225; neighbours 2 V at 1.63–2.14 Å
O ×1 at 0.8670 0.0174 0.6787; neighbours 1 As at 1.68 Å, 1 V at 1.98 Å
O ×1 at 0.7314 0.7094 0.9294; neighbours 1 As at 1.68 Å, 1 V at 2.03 Å, 1 Mg at 2.06 Å
O ×1 at 0.2149 0.0702 0.9598; neighbours 1 As at 1.67 Å, 1 Mg at 1.99 Å, 1 V at 2.03 Å
O ×1 at 0.9763 0.0332 0.1877; neighbours 1 As at 1.66 Å, 2 V at 2.01–2.09 Å
O ×1 at 0.7939 0.4761 0.5398; neighbours 1 As at 1.72 Å, 2 V at 2.04 Å
O ×1 at 0.3718 0.7080 0.6329; neighbours 1 As at 1.69 Å, 1 Mg at 1.95 Å, 1 V at 2.20 Å
O ×1 at 0.6050 0.8452 0.4099; neighbours 1 As at 1.64 Å, 1 V at 2.00 Å
O ×1 at 0.7194 0.2145 0.9691; neighbours 1 As at 1.67 Å, 1 V at 1.96 Å, 1 Mg at 2.25 Å
Volume 246.2 Å³ per formula unit, formation energy -42.62 eV per formula unit